Lowest-energy products of mixtures of solids, 0 K (computed, machine-learned potential)

6 PtTe + 4 HgTe -> PtHg4 + 5 PtTe2   -31 ± 14 kcal/mol
MnS + NiS: no products of lower energy found
NbBr5 + PmBr3: no products of lower energy found

---

Nd2O3 + Pb: no products of lower energy found

In2Se3 + Pb = 2 InSe + PbSe
Formation energies (kJ/mol): In2Se3 -318; Pb 0; InSe -122; PbSe -98.
ΔE = 2×(-122) + 1×(-98) − 1×(-318) − 1×(0) = -24 ± 20 kJ/mol

---

RuF3 + AlF3: no products of lower energy found
GaF3 + Fe: no products of lower energy found

---

CoI2 + HgI2: no products of lower energy found
RuO2 + 2 Eu = Ru + 2 EuO   -9.14 ± 0.1 eV
SbF5 + ErF3: no products of lower energy found
CeS2 + Bi2S3: no products of lower energy found
NdF3 + WF6: no products of lower energy found
BI3 + 9 PtI2 = Pt2B + 7 PtI3   -0.64 ± 0.2 eV
BaO + SrO: no products of lower energy found
Pm2S3 + Os: no products of lower energy found

---

WCl6 + 6 Li → W + 6 LiCl   -441 ± 6 kcal/mol
H2O + Be → H2 + BeO   -69 ± 5 kcal/mol

---

Rb2O + Ir: no products of lower energy found
RhCl3 + Pt: no products of lower energy found
NiF2 + Pd: no products of lower energy found
SnCl4 + ScCl3: no products of lower energy found